## Lowest-energy products of mixtures of solids, 0 K (calculated, machine-learned potential)

Ga2Te3 + Er2Te3: no products of lower energy found

Ag2Te + Dy2Te3 = 2 DyAgTe2
Formation energies (eV): Ag2Te -0.34; Dy2Te3 -8.27; DyAgTe2 -4.38.
ΔE = 2×(-4.38) − 1×(-0.34) − 1×(-8.27) = -0.15 ± 0.2 eV

4 SnSe2 + 5 Sm2Se3 = Sm10Se19 + 4 SnSe
Formation energies (eV): SnSe2 -1.30; Sm2Se3 -10.88; Sm10Se19 -56.08; SnSe -0.99.
ΔE = 1×(-56.08) + 4×(-0.99) − 4×(-1.30) − 5×(-10.88) = -0.44 ± 1.1 eV

Y2O3 + Gd: no products of lower energy found

RuTe2 + Er2Te3: no products of lower energy found

In2S3 + Ir2S3: no products of lower energy found

5 MoO3 + 6 Ta = 5 Mo + 3 Ta2O5
Formation energies (eV): MoO3 -7.80424; Ta 0.00000; Mo 0.00000; Ta2O5 -21.47866.
ΔE = 5×(0.00000) + 3×(-21.47866) − 5×(-7.80424) − 6×(0.00000) ≈ -25.41 ± 0.5 eV

MgSe + Sc2Se3 = MgSc2Se4
Formation energies (eV): MgSe -3.04; Sc2Se3 -9.85; MgSc2Se4 -12.94.
ΔE = 1×(-12.94) − 1×(-3.04) − 1×(-9.85) = -0.05 ± 0.2 eV

HgTe + EuTe: no products of lower energy found
GeF4 + 2 Ba = Ge + 2 BaF2   -1192 ± 13 kJ/mol
KI + ErI3: no products of lower energy found
3 P2S5 + 10 Tm = 6 P + 5 Tm2S3   -5299 ± 100 kJ/mol
SnI2 + Eu = Sn + EuI2   -408 ± 8 kJ/mol
NiBr2 + OsBr4: no products of lower energy found
BCl3 + Pm = B + PmCl3   -525 ± 10 kJ/mol
NaBr + Y: no products of lower energy found

ThF4 + LaF3: no products of lower energy found
InI3 + La -> In + LaI3   -107 ± 2 kcal/mol
AcI3 + HgI2: no products of lower energy found
PtSe2 + MoSe2: no products of lower energy found
8 TiTe2 + 8 Ce -> 3 Ti + 4 Ce2Te3 + Ti5Te4   -538 ± 30 kcal/mol
2 Ca3N2 + 3 Zr -> 5 Ca + 2 ZrN + CaZrN2   -133 ± 30 kcal/mol
PdO + HgO: no products of lower energy found
3 CoF3 + Ru -> 3 CoF2 + RuF3   -70 ± 6 kcal/mol

NiI2 + Cd ⟶ Ni + CdI2
Formation energies (kcal/mol): NiI2 -23; Cd 0; Ni 0; CdI2 -49.
ΔE = 1×(0) + 1×(-49) − 1×(-23) − 1×(0) = -26 ± 1.8 kcal/mol

SmF3 + Bi: no products of lower energy found

NiCl2 + SbCl3: no products of lower energy found

YbF3 + Y ⟶ Yb + YF3
Formation energies (kcal/mol): YbF3 -391.3; Y 0.0; Yb 0.0; YF3 -414.5.
ΔE = 1×(0.0) + 1×(-414.5) − 1×(-391.3) − 1×(0.0) ≈ -23 ± 2 kcal/mol

NiSe + BaSe: no products of lower energy found

H2O + Li2O ⟶ 2 LiHO
Formation energies (kcal/mol): H2O -77; Li2O -144; LiHO -120.
ΔE = 2×(-120) − 1×(-77) − 1×(-144) = -19 ± 4 kcal/mol